Crystal structures of Li2Fe2C2O7 (computed, ±2 kcal/mol)

1) P2_1/c, 127.4 Å³ per formula unit, energy above the lowest 0.0 kcal/mol; a = 10.272 Å, b = 5.909 Å, c = 9.124 Å, β = 113.0 °
   Li: 4 O at 1.83–2.16 Å
   Fe: 6 O at 1.93–2.38 Å
   C: 3 O at 1.26–1.29 Å
   O: 0 to 4 Fe at 1.93–2.38 Å, 0 to 1 C at 1.26–1.29 Å, 0 to 3 Li at 1.83–2.16 Å

2) P2_1/c, 146.3 Å³ per formula unit, energy above the lowest 7.4 kcal/mol; a = 8.920 Å, b = 6.329 Å, c = 10.473 Å, β = 98.3 °
   Li: 4 O at 1.87–2.05 Å
   Fe: 5 O at 1.93–2.44 Å
   C: 3 O at 1.27–1.29 Å
   O: 1 to 2 Li at 1.87–2.05 Å, 1 to 3 Fe at 1.93–2.44 Å, 0 to 1 C at 1.27–1.29 Å

Crystal structures of Fe7C3 (±7 meV/atom)

A) Pnma, 90.6 Å³ per formula unit, energy above the lowest 0 meV/atom; a = 4.503 Å, b = 6.859 Å, c = 11.731 Å
   Fe (0.437, 0.564, 0.690): 3 C at 1.97–2.03 Å, 11 Fe at 2.50–2.74 Å
   Fe (0.925, 0.750, 0.627): 3 C at 1.93–1.99 Å, 11 Fe at 2.50–2.74 Å
   Fe (0.223, 0.750, 0.299): 4 C at 2.01–2.56 Å, 11 Fe at 2.49–2.68 Å
   Fe (0.761, 0.250, 0.914): 3 C at 1.97 Å, 12 Fe at 2.49–2.74 Å
   Fe (0.751, 0.066, 0.518): 4 C at 2.01–2.44 Å, 11 Fe at 2.46–2.74 Å
   C (0.537, 0.028, 0.850): 8 Fe at 1.97–2.56 Å
   C (0.969, 0.250, 0.062): 8 Fe at 1.93–2.44 Å

B) P6_3mc, 90.3 Å³ per formula unit, energy above the lowest 17 meV/atom; a = 6.844 Å, c = 4.454 Å
   Fe (0.545, 0.455, 0.817): 4 C at 2.01–2.45 Å, 11 Fe at 2.47–2.66 Å
   Fe (0.876, 0.752, 0.492): 3 C at 1.94–2.00 Å, 11 Fe at 2.54–2.67 Å
   Fe (0.333, 0.667, 0.814): 3 C at 2.00 Å, 12 Fe at 2.51–2.66 Å
   C (0.187, 0.374, 0.590): 8 Fe at 1.94–2.45 Å

Crystal structures of Li5Fe2C2P2O14

A) P-1, 260.1 Å³ per formula unit, energy above the lowest 0 meV/atom
   Li: 4 O at 1.87–2.41 Å
   Fe: 6 O at 1.90–2.23 Å
   P: 4 O at 1.50–1.56 Å
   C: 3 O at 1.25–1.30 Å
   O: 0 to 1 C at 1.25–1.30 Å, 0 to 3 Li at 1.87–2.41 Å, 0 to 1 Fe at 1.90–2.23 Å, 0 to 1 P at 1.50–1.56 Å
B) P-1, 260.1 Å³ per formula unit, energy above the lowest 4 meV/atom
   Li: 4 to 5 O at 1.86–2.43 Å
   Fe: 6 O at 1.89–2.26 Å
   P: 4 O at 1.50–1.56 Å
   C: 3 O at 1.25–1.30 Å
   O: 0 to 1 C at 1.25–1.30 Å, 0 to 3 Li at 1.86–2.43 Å, 0 to 1 Fe at 1.89–2.26 Å, 0 to 1 P at 1.50–1.56 Å
C) P-1, 262.4 Å³ per formula unit, energy above the lowest 1 meV/atom
   Li: 3 to 5 O at 1.88–2.47 Å
   Fe: 6 O at 1.95–2.24 Å
   P: 4 O at 1.50–1.55 Å
   C: 3 O at 1.26–1.30 Å
   O: 0 to 1 C at 1.26–1.30 Å, 0 to 3 Li at 1.88–2.47 Å, 0 to 1 Fe at 1.95–2.24 Å, 0 to 1 P at 1.50–1.55 Å

Crystal structures of Fe2C2O7 (±7 kJ/mol)

A) C2, 161.4 Å³ per formula unit, relative energy 18.6 kJ/mol; a = 14.209 Å, b = 8.215 Å, c = 8.299 Å, β = 90.3 °
   Fe: 4 O at 1.75–1.92 Å
   C: 3 O at 1.28 Å
   O: 1 to 2 Fe at 1.75–1.92 Å, 0 to 1 C at 1.28 Å

B) C2/c, 134.3 Å³ per formula unit, relative energy 0.0 kJ/mol; a = 4.872 Å, b = 8.651 Å, c = 12.760 Å, β = 92.4 °
   Fe: 5 O at 1.77–2.25 Å
   C: 3 O at 1.25–1.31 Å
   O: 0 to 1 C at 1.25–1.31 Å, 1 to 2 Fe at 1.77–2.25 Å

C) P2_1/c, 128.3 Å³ per formula unit, relative energy 16.3 kJ/mol; a = 8.780 Å, b = 6.618 Å, c = 9.438 Å, β = 110.7 °
   Fe: 5 to 6 O at 1.89–2.18 Å
   C: 3 O at 1.25–1.33 Å
   O: 1 to 3 Fe at 1.89–2.18 Å, 0 to 1 C at 1.25–1.33 Å

D) C2/c, 157.1 Å³ per formula unit, relative energy 26.5 kJ/mol; a = 4.836 Å, b = 8.372 Å, c = 15.524 Å, β = 90.6 °
   Fe: 4 O at 1.77–1.91 Å
   C: 3 O at 1.28 Å
   O: 0 to 1 C at 1.28 Å, 1 to 2 Fe at 1.77–1.91 Å

Relaxed crystal structure (±3 kJ/mol per atom)

### FeC2O6
Space group Cccm (No. 66), 72 atoms in the conventional cell
Cell: a = 5.093 Å, b = 8.810 Å, c = 17.483 Å
Fe ×4; neighbours 6 O at 1.63–1.95 Å
Fe ×4; neighbours 6 O at 1.63–1.95 Å
C ×8; neighbours 2 O at 1.25 Å, 1 C at 1.52 Å
C ×8; neighbours 2 O at 1.25 Å, 1 C at 1.52 Å
O ×16; neighbours 1 C at 1.25 Å, 1 Fe at 1.95 Å
O ×16; neighbours 1 C at 1.25 Å, 1 Fe at 1.95 Å
O ×8; neighbours 1 Fe at 1.63 Å
O ×8; neighbours 1 Fe at 1.63 Å
Volume 98.0 Å³ per formula unit, formation energy -722 kJ/mol

Crystal structures of LiFe2C2O7 (±1.9 kcal/mol)

a) P1, 157.2 Å³ per formula unit, relative energy 17.7 kcal/mol; a = 7.997 Å, b = 8.022 Å, c = 8.386 Å, α = 61.8 °, β = 85.3 °, γ = 84.3 °
   Li: 4 O at 1.86–2.06 Å
   Fe: 4 to 5 O at 1.73–2.58 Å
   C: 3 O at 1.27–1.31 Å
   O: 1 to 2 Fe at 1.73–2.58 Å, 0 to 1 Li at 1.86–2.06 Å, 0 to 1 C at 1.27–1.31 Å

b) P2_1/c, 147.5 Å³ per formula unit, relative energy 20.3 kcal/mol; a = 7.378 Å, b = 7.951 Å, c = 11.644 Å, β = 120.3 °
   Li: 4 O at 1.88–2.04 Å
   Fe: 5 to 6 O at 1.78–2.35 Å
   C: 3 O at 1.25–1.33 Å
   O: 0 to 1 C at 1.25–1.33 Å, 1 to 3 Fe at 1.78–2.35 Å, 0 to 1 Li at 1.88–2.04 Å

c) P31c, 152.1 Å³ per formula unit, relative energy 9.9 kcal/mol; a = 4.759 Å, c = 15.506 Å
   Li: 6 O at 2.02–2.25 Å
   Fe: 4 O at 1.73–2.02 Å
   C: 3 O at 1.28 Å
   O: 0 to 1 C at 1.28 Å, 1 to 2 Fe at 1.73–2.02 Å, 0 to 1 Li at 2.02–2.25 Å

d) P2_1/c, 126.6 Å³ per formula unit, relative energy 0.0 kcal/mol; a = 10.018 Å, b = 5.622 Å, c = 10.084 Å, β = 117.0 °
   Li: 4 O at 1.91–2.03 Å
   Fe: 6 O at 1.98–2.38 Å
   C: 3 O at 1.22–1.35 Å
   O: 0 to 4 Fe at 1.98–2.38 Å, 0 to 1 C at 1.22–1.35 Å, 0 to 2 Li at 1.91–2.03 Å

e) P1, 151.5 Å³ per formula unit, relative energy 9.8 kcal/mol; a = 4.759 Å, b = 4.763 Å, c = 15.448 Å, α = 89.0 °, β = 87.6 °, γ = 60.0 °
   Li: 6 O at 2.01–2.26 Å
   Fe: 4 O at 1.73–2.04 Å
   C: 3 O at 1.28 Å
   O: 0 to 1 C at 1.28 Å, 1 to 2 Fe at 1.73–2.04 Å, 0 to 1 Li at 2.01–2.26 Å